Crystal structures (calculated, ±5 kJ/mol per atom)

### ZnC4As2N2F18
Space group P2_1/c (No. 14), 54 atoms in the conventional cell
Cell: a = 11.113 Å, b = 6.660 Å, c = 10.251 Å, β = 104.24 °
Zn ×2 at 0.0000 0.0000 0.5000
As ×4 at 0.8109 0.2475 0.1970
C ×4 at 0.7402 0.7877 0.4171
C ×4 at 0.3938 0.2290 0.1332
N ×4 at 0.8401 0.8425 0.4557
F ×4 at 0.7196 0.2920 0.0410
F ×4 at 0.7933 0.4887 0.2455
F ×4 at 0.9152 0.2108 0.3564
F ×4 at 0.9426 0.3280 0.1425
F ×4 at 0.5894 0.5467 0.4082
F ×4 at 0.6904 0.1665 0.2584
F ×4 at 0.8419 0.0085 0.1557
F ×4 at 0.4246 0.2354 0.2657
F ×4 at 0.4618 0.3579 0.0849
Volume 367.7 Å³ per formula unit, formation energy -4538 kJ/mol

---

### Li2FeCAsO7
Space group P-1 (No. 2), 24 atoms in the conventional cell
Cell: a = 5.070 Å, b = 6.352 Å, c = 8.573 Å, α = 97.81 °, β = 94.73 °, γ = 93.56 °
Li ×2 at 0.2217 0.5216 0.8174
Li ×2 at 0.3732 0.0112 0.7843
Fe ×2 at 0.8130 0.7616 0.6594
As ×2 at 0.7186 0.2455 0.5741
C ×2 at 0.7486 0.7441 0.9427
O ×2 at 0.2904 0.2692 0.9161
O ×2 at 0.9790 0.7731 0.8931
O ×2 at 0.5499 0.7292 0.8317
O ×2 at 0.1624 0.8479 0.5983
O ×2 at 0.4015 0.3030 0.5406
O ×2 at 0.7148 0.0602 0.6958
O ×2 at 0.9051 0.4617 0.6608
Volume 135.9 Å³ per formula unit, formation energy -2128 kJ/mol

---

### NaFeCAsO7
Space group P2_1 (No. 4), 22 atoms in the conventional cell
Cell: a = 5.149 Å, b = 6.627 Å, c = 9.018 Å, β = 90.33 °
Na ×2 at 0.7823 0.5387 0.7639
Fe ×2 at 0.2138 0.2387 0.6537
As ×2 at 0.2904 0.7489 0.5721
C ×2 at 0.3214 0.2458 0.9191
O ×2 at 0.6290 0.7329 0.9494
O ×2 at 0.0875 0.2505 0.8615
O ×2 at 0.4898 0.2541 0.8120
O ×2 at 0.2204 0.9483 0.6756
O ×2 at 0.2150 0.5464 0.6718
O ×2 at 0.8632 0.2610 0.5930
O ×2 at 0.6130 0.7369 0.5314
Volume 153.9 Å³ per formula unit, formation energy -1575 kJ/mol

---

### GaSi2C8AsH24
Space group P-1 (No. 2), 72 atoms in the conventional cell
Cell: a = 9.057 Å, b = 9.377 Å, c = 9.607 Å, α = 78.29 °, β = 80.97 °, γ = 64.96 °
Ga ×2 at 0.4666 0.3509 0.4268
Si ×2 at 0.3191 0.3604 0.8392
Si ×2 at 0.2258 0.8152 0.2574
As ×2 at 0.5248 0.3803 0.6657
H ×2 at 0.7160 0.6761 0.8977
H ×2 at 0.3767 0.8316 0.7604
H ×2 at 0.8399 0.3443 0.8802
H ×2 at 0.9722 0.4631 0.1216
H ×2 at 0.8427 0.5658 0.4895
H ×2 at 0.8140 0.8283 0.1004
H ×2 at 0.0600 0.8619 0.0596
H ×2 at 0.9139 0.1543 0.4996
H ×2 at 0.2725 0.0418 0.3077
H ×2 at 0.3369 0.9385 0.5871
H ×2 at 0.5130 0.7889 0.9569
H ×2 at 0.1009 0.5823 0.7009
H ×2 at 0.1927 0.4229 0.3262
H ×2 at 0.7310 0.2413 0.9929
H ×2 at 0.8810 0.8925 0.8119
H ×2 at 0.7582 0.7530 0.5483
H ×2 at 0.0571 0.6999 0.4299
H ×2 at 0.3270 0.0180 0.1264
H ×2 at 0.2306 0.2072 0.7132
H ×2 at 0.3877 0.0780 0.8233
H ×2 at 0.7648 0.1868 0.3346
H ×2 at 0.4200 0.4182 0.0402
H ×2 at 0.0545 0.0959 0.6299
H ×2 at 0.8503 0.3522 0.1593
C ×2 at 0.2771 0.1882 0.8164
C ×2 at 0.2412 0.3663 0.4299
C ×2 at 0.3508 0.8256 0.6551
C ×2 at 0.1753 0.7678 0.0954
C ×2 at 0.8678 0.4502 0.1885
C ×2 at 0.6160 0.6739 0.9771
C ×2 at 0.9358 0.1843 0.5961
C ×2 at 0.2379 0.0138 0.2161
Volume 360.8 Å³ per formula unit, formation energy -705 kJ/mol

---

### C3H10AsI
Space group Pnma (No. 62), 60 atoms in the conventional cell
Cell: a = 13.683 Å, b = 8.314 Å, c = 6.064 Å
As ×4 at 0.8985 0.7500 0.5759
H ×4 at 0.0030 0.7500 0.6424
H ×8 at 0.7957 0.5732 0.3501
H ×8 at 0.8775 0.4580 0.5180
H ×8 at 0.9218 0.5548 0.2717
H ×8 at 0.8427 0.8580 0.9331
H ×4 at 0.7468 0.7500 0.7952
C ×8 at 0.8706 0.5616 0.4088
C ×4 at 0.8237 0.7500 0.8410
I ×4 at 0.5988 0.7500 0.4086
Volume 172.5 Å³ per formula unit, formation energy -239 kJ/mol

---

### InSi2C8AsH24
Space group P-1 (No. 2), 72 atoms in the conventional cell
Cell: a = 9.131 Å, b = 9.390 Å, c = 9.623 Å, α = 78.34 °, β = 81.56 °, γ = 66.10 °
In ×2 at 0.5456 0.6597 0.5727
Si ×2 at 0.6953 0.6204 0.1494
Si ×2 at 0.2473 0.8177 0.2484
As ×2 at 0.5122 0.3847 0.6782
H ×2 at 0.8660 0.5752 0.4826
H ×2 at 0.8433 0.8918 0.8090
H ×2 at 0.3331 0.9670 0.5674
H ×2 at 0.2715 0.3494 0.1134
H ×2 at 0.8459 0.5452 0.6705
H ×2 at 0.3547 0.0156 0.1180
H ×2 at 0.1487 0.2108 0.9143
H ×2 at 0.6810 0.9714 0.6987
H ×2 at 0.6122 0.1159 0.2567
H ×2 at 0.7971 0.7684 0.2707
H ×2 at 0.3461 0.1021 0.8490
H ×2 at 0.1622 0.6699 0.8302
H ×2 at 0.8046 0.7376 0.5747
H ×2 at 0.8327 0.3289 0.8928
H ×2 at 0.4124 0.4366 0.0477
H ×2 at 0.0847 0.7016 0.4263
H ×2 at 0.0262 0.0971 0.6342
H ×2 at 0.0722 0.8770 0.0552
H ×2 at 0.7580 0.1564 0.3258
H ×2 at 0.2745 0.7761 0.9958
H ×2 at 0.1175 0.8485 0.4918
H ×2 at 0.5321 0.7683 0.9441
H ×2 at 0.9037 0.4038 0.2934
H ×2 at 0.0279 0.5736 0.8879
C ×2 at 0.7949 0.6254 0.5750
C ×2 at 0.2721 0.0103 0.2113
C ×2 at 0.0917 0.8173 0.3975
C ×2 at 0.8142 0.2184 0.9140
C ×2 at 0.6463 0.1378 0.3518
C ×2 at 0.1320 0.5732 0.8150
C ×2 at 0.2451 0.2158 0.8339
C ×2 at 0.3706 0.3471 0.0336
Volume 368.4 Å³ per formula unit, formation energy -644 kJ/mol

---

### LiH20C8AsO4
Space group C2/c (No. 15), 136 atoms in the conventional cell
Cell: a = 13.104 Å, b = 8.075 Å, c = 12.081 Å, β = 98.36 °
Li ×4 at 0.5000 0.5631 0.7500
As ×4 at 0.5000 0.2245 0.7500
H ×8 at 0.5645 0.7510 0.4766
H ×8 at 0.5909 0.8606 0.6061
H ×8 at 0.3261 0.7543 0.5887
H ×8 at 0.4155 0.9216 0.6045
H ×8 at 0.3879 0.8171 0.4727
H ×8 at 0.2276 0.1521 0.5908
H ×8 at 0.1320 0.9930 0.5694
H ×8 at 0.2247 0.9793 0.8638
H ×8 at 0.2176 0.8635 0.7381
H ×8 at 0.3072 0.0315 0.7632
C ×8 at 0.5714 0.7396 0.5678
C ×8 at 0.3968 0.8021 0.5637
C ×8 at 0.1517 0.1129 0.6094
C ×8 at 0.2305 0.9868 0.7749
O ×8 at 0.4762 0.6854 0.5988
O ×8 at 0.1534 0.0991 0.7266
Volume 316.2 Å³ per formula unit, formation energy -1002 kJ/mol

---

### Mo2H18C6AsNO12
Space group P2_1/c (No. 14), 160 atoms in the conventional cell
Cell: a = 13.754 Å, b = 10.201 Å, c = 12.548 Å, β = 113.38 °
Mo ×4 at 0.3885 0.4592 0.2067
Mo ×4 at 0.1525 0.6293 0.0301
As ×4 at 0.3669 0.6314 0.9664
H ×4 at 0.5444 0.7104 0.9984
H ×4 at 0.4446 0.8167 0.9020
H ×4 at 0.4759 0.8217 0.0553
H ×4 at 0.3747 0.4927 0.8084
H ×4 at 0.2524 0.4735 0.8261
H ×4 at 0.2731 0.6162 0.7544
H ×4 at 0.6792 0.5980 0.4350
H ×4 at 0.7436 0.4444 0.4416
H ×4 at 0.7019 0.4879 0.5536
H ×4 at 0.8203 0.7049 0.4122
H ×4 at 0.9527 0.6873 0.5171
H ×4 at 0.8884 0.5526 0.4236
H ×4 at 0.9231 0.4130 0.5863
H ×4 at 0.9862 0.5440 0.6852
H ×4 at 0.8784 0.4571 0.6971
H ×4 at 0.7659 0.7679 0.5666
H ×4 at 0.7969 0.6624 0.6907
H ×4 at 0.8998 0.7489 0.6675
C ×4 at 0.4702 0.7604 0.9821
C ×4 at 0.3107 0.5432 0.8217
C ×4 at 0.7320 0.5251 0.4916
C ×4 at 0.8781 0.6373 0.4708
C ×4 at 0.9120 0.4931 0.6375
C ×4 at 0.8233 0.7007 0.6258
N ×4 at 0.8366 0.5887 0.5567
O ×4 at 0.3933 0.2826 0.1547
O ×4 at 0.3478 0.2900 0.2422
O ×4 at 0.3033 0.5318 0.2826
O ×4 at 0.3143 0.6294 0.2033
O ×4 at 0.1423 0.8002 0.0923
O ×4 at 0.0894 0.6965 0.1310
O ×4 at 0.1350 0.4565 0.0819
O ×4 at 0.2217 0.4547 0.0423
O ×4 at 0.4221 0.5164 0.0713
O ×4 at 0.2670 0.7082 0.9879
O ×4 at 0.5104 0.4840 0.3093
O ×4 at 0.0568 0.6315 0.8958
Volume 404.0 Å³ per formula unit, formation energy -2138 kJ/mol